## Relaxed crystal structures (computed, ±0.03 eV per atom)

### AgHoSe2
Space group Ima2 (No. 46), 16 atoms in the conventional cell
Cell: a = 5.635 Å, b = 11.969 Å, c = 5.635 Å
Ho ×4 at 0.7500 0.3751 0.7446; neighbours 6 Se at 2.82 Å
Ag ×4 at 0.2500 0.1244 0.7478; neighbours 6 Se at 2.82–3.16 Å
Se ×4 at 0.7500 0.3615 0.2449; neighbours 3 Ho at 2.82 Å, 3 Ag at 2.82–3.15 Å
Se ×4 at 0.2500 0.3885 0.7467; neighbours 3 Ag at 2.82–3.16 Å, 3 Ho at 2.82 Å
Volume 95.0 Å³ per formula unit, formation energy -5.61 eV per formula unit

---

### AgHoSe2
Space group Cm (No. 8), 16 atoms in the conventional cell
Cell: a = 13.416 Å, b = 5.609 Å, c = 5.607 Å, β = 114.64 °
Ho ×2 at 0.4931 0.5000 0.9969; neighbours 6 Se at 2.81–2.86 Å
Ho ×2 at 0.2432 0.0000 0.7456; neighbours 6 Se at 2.81–2.86 Å
Ag ×2 at 0.2767 0.5000 0.2857; neighbours 5 Se at 2.80–2.88 Å
Ag ×2 at 0.0268 0.5000 0.5268; neighbours 5 Se at 2.81–2.88 Å
Se ×2 at 0.0089 0.0000 0.5125; neighbours 3 Ho at 2.81–2.86 Å, 3 Ag at 2.81–2.83 Å
Se ×2 at 0.4743 0.0000 0.9761; neighbours 3 Ho at 2.81 Å, 2 Ag at 2.87–2.88 Å
Se ×2 at 0.2589 0.5000 0.7661; neighbours 3 Ag at 2.80–2.83 Å, 3 Ho at 2.81–2.86 Å
Se ×2 at 0.2243 0.0000 0.2275; neighbours 3 Ho at 2.81 Å, 2 Ag at 2.88 Å
Volume 95.9 Å³ per formula unit, formation energy -5.62 eV per formula unit